## Mixtures of solids and their lowest-energy products at 0 K (computed, from a machine-learned potential)

3 CF4 + 4 Y = 3 C + 4 YF3
Formation energies (eV): CF4 −9.983; Y 0.000; C 0.000; YF3 −17.974.
ΔE = 3×(0.000) + 4×(−17.974) − 3×(−9.983) − 4×(0.000) ≈ −41.95 ± 0.4 eV

EuCl2 + Hf: no products of lower energy found

ZrF4 + DyF3: no products of lower energy found

Y2Se3 + Np2Se5: no products of lower energy found

ReSe2 + OsSe2: no products of lower energy found

MnSe + HfSe2: no products of lower energy found


2 EuBr2 + PBr5 ⟶ 2 EuBr3 + PBr3   -0.37 ± 0.09 eV
Pr2S3 + Pd: no products of lower energy found
Np2Se5 + Sb2Se3: no products of lower energy found
30 CeS2 + 17 Rh ⟶ 15 Ce2S3 + Rh17S15   -10.08 ± 1.4 eV
AcBr3 + PrBr3: no products of lower energy found
3 Rb2S + Ir2S3 ⟶ 2 Ir + 6 RbS   -0.26 ± 0.5 eV
3 PaCl5 + 5 Tm ⟶ 3 Pa + 5 TmCl3   -15.03 ± 0.5 eV
Y2Te3 + CdTe: no products of lower energy found
15 SiO2 + 20 Gd ⟶ 7 GdSi + GdSi2 + 6 Gd2SiO5   -47.70 ± 0.8 eV
Rb2S + Cu: no products of lower energy found


3 Rh2O3 + Au2O3 ⟶ 2 Au + 6 RhO2
Formation energies (kJ/mol): Rh2O3 -413.4; Au2O3 -30.8; Au 0.0; RhO2 -242.9.
ΔE = 2×(0.0) + 6×(-242.9) − 3×(-413.4) − 1×(-30.8) ≈ -186 ± 40 kJ/mol

MnSe + ReSe2: no products of lower energy found

6 GeSe + 2 U ⟶ 5 Ge + GeSe2 + 2 USe2
Formation energies (kJ/mol): GeSe -47; U 0; Ge 0; GeSe2 -94; USe2 -451.
ΔE = 5×(0) + 1×(-94) + 2×(-451) − 6×(-47) − 2×(0) = -714 ± 50 kJ/mol

CaF2 + PF5: no products of lower energy found

PmBr3 + BBr3: no products of lower energy found

Li2Te + RuTe2: no products of lower energy found

2 CuO + 2 Pd ⟶ PdCu + CuPdO2
Formation energies (kJ/mol): CuO -155; Pd 0; PdCu -29; CuPdO2 -283.
ΔE = 1×(-29) + 1×(-283) − 2×(-155) − 2×(0) = -2 ± 11 kJ/mol

2 PbSe + SiSe2 ⟶ Pb2SiSe4
Formation energies (kJ/mol): PbSe -98; SiSe2 -151; Pb2SiSe4 -354.
ΔE = 1×(-354) − 2×(-98) − 1×(-151) = -7 ± 20 kJ/mol

Dy2Se3 + Y2Se3: no products of lower energy found

PtS2 + Pd ⟶ PdS + PtS
Formation energies (kJ/mol): PtS2 -107; Pd 0; PdS -85; PtS -79.
ΔE = 1×(-85) + 1×(-79) − 1×(-107) − 1×(0) = -57 ± 13 kJ/mol